## Crystal structures (computed, ±5 kJ/mol per atom)

CsC15
Space group Immm (No. 71), 128 atoms in the conventional cell
Cell: a = 11.442 Å, b = 11.623 Å, c = 12.068 Å
Cs ×4 at 0.5000 0.7016 0.0000; neighbours 22 C at 3.52–3.59 Å, 3 Cs at 4.57–4.69 Å
Cs ×4 at 0.0000 0.5000 0.7467; neighbours 22 C at 3.29–3.79 Å, 3 Cs at 4.57–5.95 Å
C ×8 at 0.5000 0.7983 0.5583; neighbours 3 C at 1.41–1.44 Å, 1 Cs at 3.32 Å
C ×8 at 0.5617 0.5000 0.7881; neighbours 3 C at 1.41–1.44 Å, 2 Cs at 3.54 Å
C ×16 at 0.5631 0.6987 0.7148; neighbours 3 C at 1.41–1.44 Å, 2 Cs at 3.52–3.61 Å
C ×16 at 0.7019 0.7234 0.5596; neighbours 3 C at 1.41–1.44 Å, 1 Cs at 3.59 Å
C ×8 at 0.8046 0.5609 0.5000; neighbours 3 C at 1.42–1.44 Å, 3 Cs at 3.55–3.79 Å
C ×16 at 0.6247 0.6005 0.7510; neighbours 3 C at 1.41–1.44 Å, 1 Cs at 3.53 Å
C ×16 at 0.7649 0.6229 0.5966; neighbours 3 C at 1.41–1.44 Å, 2 Cs at 3.54–3.57 Å
C ×16 at 0.7258 0.5621 0.6907; neighbours 3 C at 1.41–1.44 Å, 1 Cs at 3.29 Å
C ×16 at 0.6021 0.7605 0.6181; neighbours 3 C at 1.41–1.44 Å, 1 Cs at 3.43 Å
Volume 200.6 Å³ per formula unit, formation energy 403 kJ/mol

---

LiCo2Mn2O8
Space group C2/m (No. 12), 26 atoms in the conventional cell
Cell: a = 9.560 Å, b = 5.699 Å, c = 5.560 Å, β = 124.07 °
Li ×2 at 0.5000 0.0000 0.0000; neighbours 6 O at 2.06–2.09 Å
Mn ×4 at 0.2500 0.2500 0.5000; neighbours 6 O at 1.89–1.91 Å
Co ×2 at 0.5000 0.5000 0.0000; neighbours 6 O at 1.88 Å
Co ×2 at 0.5000 0.5000 0.5000; neighbours 6 O at 1.90 Å
O ×8 at 0.5122 0.2757 0.2587; neighbours 2 Co at 1.88–1.90 Å, 1 Mn at 1.89 Å, 1 Li at 2.09 Å
O ×4 at 0.7630 0.0000 0.7411; neighbours 1 Co at 1.88 Å, 2 Mn at 1.91 Å
O ×4 at 0.7585 0.0000 0.2844; neighbours 2 Mn at 1.89 Å, 1 Co at 1.92 Å, 1 Li at 2.06 Å
Volume 125.5 Å³ per formula unit, formation energy -1963 kJ/mol

---

V6H4O13
Space group C2/m (No. 12), 46 atoms in the conventional cell
Cell: a = 12.126 Å, b = 3.992 Å, c = 9.958 Å, β = 100.72 °
V ×4 at 0.1439 0.5000 0.9976; neighbours 6 O at 1.75–2.17 Å
V ×4 at 0.0941 0.5000 0.6287; neighbours 6 O at 1.66–2.05 Å
V ×4 at 0.2881 0.0000 0.6268; neighbours 6 O at 1.66–2.15 Å
H ×4 at 0.3122 0.5000 0.8787; neighbours 1 O at 0.97 Å
H ×4 at 0.0908 0.0000 0.4986; neighbours 1 O at 0.98 Å
O ×4 at 0.3190 0.5000 0.9776; neighbours 1 H at 0.97 Å, 3 V at 2.05–2.17 Å
O ×4 at 0.1111 0.0000 0.5981; neighbours 1 H at 0.98 Å, 3 V at 2.04–2.11 Å
O ×4 at 0.2548 0.5000 0.5922; neighbours 4 V at 2.05–2.15 Å
O ×2 at 0.5000 0.0000 0.0000; neighbours 2 V at 1.75 Å
O ×4 at 0.1193 0.5000 0.7984; neighbours 2 V at 1.66–1.95 Å
O ×4 at 0.3119 0.0000 0.7965; neighbours 2 V at 1.66–2.02 Å
O ×4 at 0.4324 0.0000 0.5812; neighbours 3 V at 1.89–2.05 Å
Volume 236.8 Å³ per formula unit, formation energy -4656 kJ/mol